Relaxed crystal structures (computed, ±0.7 kcal/mol per atom)

Lu3ScV4O12
Space group Pm (No. 6), 20 atoms in the conventional cell
Cell: a = 5.143 Å, b = 7.433 Å, c = 5.565 Å, β = 90.03 °
Lu ×1 at 0.0188 0.0000 0.9256
Lu ×1 at 0.5228 0.5000 0.5720
Lu ×1 at 0.9776 0.5000 0.0749
Sc ×1 at 0.4775 0.0000 0.4270
V ×2 at 0.5005 0.7520 0.0011
V ×2 at 0.9995 0.2471 0.4985
O ×2 at 0.1924 0.8131 0.1899
O ×2 at 0.3144 0.1820 0.6803
O ×2 at 0.8123 0.3077 0.8130
O ×2 at 0.6922 0.6871 0.3095
O ×1 at 0.6227 0.0000 0.0644
O ×1 at 0.8577 0.0000 0.5481
O ×1 at 0.3781 0.5000 0.9498
O ×1 at 0.1222 0.5000 0.4535
Volume 212.7 Å³ per formula unit, formation energy -1513 kcal/mol

Lu2SeO2
Space group P-3m1 (No. 164), 5 atoms in the conventional cell
Cell: a = 3.731 Å, c = 6.653 Å
Lu ×2 at 0.3333 0.6667 0.7909
Se ×1 at 0.0000 0.0000 0.5000
O ×2 at 0.3333 0.6667 0.1262
Volume 80.2 Å³ per formula unit, formation energy -397 kcal/mol
Same arrangement of atoms: BaMg2N2, Zr2N2S, BaZn2N2, SrZn2N2

Relaxed crystal structure (±0.03 eV per atom)

Lu2Si2O7
Space group P4_32_12 (No. 96), 44 atoms in the conventional cell
Cell: a = 6.536 Å, c = 11.911 Å
Lu ×8; neighbours 7 O at 2.15–2.48 Å
Si ×8; neighbours 4 O at 1.61–1.66 Å
O ×8; neighbours 1 Si at 1.66 Å, 3 Lu at 2.22–2.48 Å
O ×8; neighbours 1 Si at 1.61 Å, 2 Lu at 2.15–2.31 Å
O ×8; neighbours 1 Si at 1.62 Å, 2 Lu at 2.20–2.24 Å
O ×4; neighbours 2 Si at 1.64 Å
Volume 127.2 Å³ per formula unit, formation energy -39.88 eV per formula unit
Same arrangement of atoms: Y2Ge2O7